Polymorphs of W2TeSe3 (computed, from a machine-learned potential, ±0.9 kcal/mol)

a) P3m1, 173.5 Å³ per formula unit, relative energy 2.8 kcal/mol; a = 3.333 Å, c = 36.065 Å
   Te: 3 W at 2.69 Å
   W: 0 to 6 Se at 2.54 Å, 0 to 6 Te at 2.69 Å, 0 to 6 W at 3.33 Å
   Se: 3 W at 2.54 Å
b) P3m1, 127.5 Å³ per formula unit, relative energy 0.0 kcal/mol; a = 3.336 Å, c = 13.235 Å
   Te: 3 W at 2.70 Å
   W: 3 to 6 Se at 2.53 Å, 0 to 3 Te at 2.70 Å
   Se: 3 W at 2.53 Å
c) P3m1, 170.0 Å³ per formula unit, relative energy 3.0 kcal/mol; a = 3.333 Å, c = 35.342 Å
   Te: 3 W at 2.69 Å
   W: 0 to 6 Se at 2.54 Å, 0 to 6 Te at 2.69 Å, 0 to 6 W at 3.33 Å
   Se: 3 W at 2.54 Å

Polymorphs of W2TeSeS2

a) P3m1, 162.6 Å³ per formula unit, relative energy 0.1 kcal/mol
   Te: 3 W at 2.68 Å, 6 Te at 3.27 Å
   W: 0 to 6 S at 2.43 Å, 0 to 6 Te at 2.68 Å, 0 to 6 W at 3.27 Å, 0 to 6 Se at 2.52 Å
   Se: 3 W at 2.52 Å
   S: 3 W at 2.43 Å

b) P3m1, 157.5 Å³ per formula unit, relative energy 0.5 kcal/mol
   Te: 3 W at 2.68 Å, 6 Te at 3.27 Å
   W: 0 to 6 Se at 2.52 Å, 0 to 6 S at 2.43 Å, 0 to 6 Te at 2.68 Å, 0 to 6 W at 3.27 Å
   Se: 3 W at 2.52 Å
   S: 3 W at 2.43 Å

c) P3m1, 164.6 Å³ per formula unit, relative energy 0.0 kcal/mol
   Te: 3 W at 2.68 Å, 6 Te at 3.27 Å
   W: 0 to 6 S at 2.43 Å, 0 to 6 Te at 2.68 Å, 0 to 6 W at 3.27 Å, 0 to 6 Se at 2.52 Å
   Se: 3 W at 2.52 Å
   S: 3 W at 2.43 Å

d) P3m1, 159.5 Å³ per formula unit, relative energy 0.4 kcal/mol
   Te: 3 W at 2.68 Å, 6 Te at 3.27 Å
   W: 0 to 6 S at 2.43 Å, 0 to 6 Se at 2.52 Å, 0 to 6 Te at 2.68 Å, 0 to 6 W at 3.27 Å
   Se: 3 W at 2.52 Å
   S: 3 W at 2.43 Å

Crystal structures (±0.05 eV/atom)

### MgMo2W2Te4S4
Space group Cm (No. 8), 26 atoms in the conventional cell
Cell: a = 5.779 Å, b = 3.337 Å, c = 39.057 Å, β = 92.79 °
Mg ×2; neighbours 2 S at 2.65–2.73 Å
Te ×2; neighbours 3 W at 2.69 Å
Te ×2; neighbours 3 Mo at 2.68 Å
Te ×2; neighbours 3 Mo at 2.69 Å
Te ×2; neighbours 3 W at 2.69 Å
Mo ×2; neighbours 6 Te at 2.68 Å, 6 Mo at 3.34 Å
Mo ×2; neighbours 6 S at 2.44 Å
W ×2; neighbours 6 S at 2.44 Å
W ×2; neighbours 6 Te at 2.69 Å, 6 W at 3.34 Å
S ×2; neighbours 3 Mo at 2.44 Å, 1 Mg at 2.65 Å
S ×2; neighbours 3 W at 2.44 Å, 1 Mg at 2.73 Å
S ×2; neighbours 3 W at 2.44 Å
S ×2; neighbours 3 Mo at 2.44 Å
Volume 376.2 Å³ per formula unit, formation energy -0.436 eV/atom

---

### MgIn2V2O8
Space group P1 (No. 1), 13 atoms in the conventional cell
Cell: a = 4.861 Å, b = 5.065 Å, c = 5.879 Å, α = 90.58 °, β = 91.67 °, γ = 90.22 °
Mg ×1; neighbours 6 O at 1.99–2.09 Å
V ×1; neighbours 6 O at 1.70–2.33 Å
V ×1; neighbours 6 O at 1.77–2.04 Å
In ×1; neighbours 6 O at 2.09–2.33 Å
In ×1; neighbours 6 O at 2.09–2.29 Å
O ×1; neighbours 2 V at 1.77–2.33 Å, 1 Mg at 2.09 Å, 1 In at 2.21 Å
O ×1; neighbours 2 V at 1.93–2.08 Å, 1 Mg at 2.01 Å, 1 In at 2.20 Å
O ×1; neighbours 1 Mg at 1.99 Å, 2 V at 2.04–2.07 Å, 1 In at 2.22 Å
O ×1; neighbours 1 Mg at 2.00 Å, 2 V at 2.00–2.04 Å, 1 In at 2.15 Å
O ×1; neighbours 1 V at 1.90 Å, 2 In at 2.09–2.14 Å
O ×1; neighbours 1 V at 1.70 Å, 2 In at 2.29–2.33 Å
O ×1; neighbours 1 V at 1.94 Å, 1 Mg at 2.02 Å, 2 In at 2.11–2.15 Å
O ×1; neighbours 1 V at 1.99 Å, 1 Mg at 1.99 Å, 2 In at 2.09–2.17 Å
Volume 144.6 Å³ per formula unit, formation energy -2.173 eV/atom

---

### YbCd2Sb2
Space group P-3m1 (No. 164), 5 atoms in the conventional cell
Cell: a = 4.636 Å, c = 7.478 Å
Yb ×1; neighbours 6 Sb at 3.21 Å, 6 Cd at 3.84 Å, 6 Yb at 4.64 Å
Cd ×2; neighbours 4 Sb at 2.85–2.95 Å, 3 Cd at 3.32 Å, 3 Yb at 3.84 Å
Sb ×2; neighbours 4 Cd at 2.85–2.95 Å, 3 Yb at 3.21 Å
Volume 139.2 Å³ per formula unit, formation energy -0.557 eV/atom

---

### EuWO5
Space group P2_1/c (No. 14), 28 atoms in the conventional cell
Cell: a = 5.208 Å, b = 12.709 Å, c = 6.990 Å, β = 115.43 °
Eu ×4; neighbours 8 O at 2.32–2.49 Å
W ×4; neighbours 5 O at 1.76–2.14 Å
O ×4; neighbours 1 W at 2.14 Å, 2 Eu at 2.35–2.49 Å
O ×4; neighbours 1 W at 1.88 Å, 2 Eu at 2.39–2.49 Å
O ×4; neighbours 1 W at 1.81 Å, 2 Eu at 2.35–2.43 Å
O ×4; neighbours 1 W at 1.76 Å, 1 Eu at 2.32 Å
O ×4; neighbours 1 W at 1.77 Å, 1 Eu at 2.33 Å
Volume 104.5 Å³ per formula unit, formation energy -2.412 eV/atom

---

### Na2ZnGe
Space group Cmcm (No. 63), 16 atoms in the conventional cell
Cell: a = 9.148 Å, b = 7.394 Å, c = 5.460 Å
Na ×8; neighbours 4 Ge at 3.12–3.23 Å, 7 Na at 3.21–3.94 Å, 4 Zn at 3.39–3.43 Å
Zn ×4; neighbours 2 Ge at 2.42 Å, 2 Zn at 2.73 Å, 8 Na at 3.39–3.43 Å
Ge ×4; neighbours 2 Zn at 2.42 Å, 8 Na at 3.12–3.23 Å
Volume 92.3 Å³ per formula unit, formation energy -0.154 eV/atom

---

### LuRh2Pb
Space group Fm-3m (No. 225), 16 atoms in the conventional cell
Cell: a = 6.539 Å
Lu ×4; neighbours 8 Rh at 2.83 Å, 6 Pb at 3.27 Å, 12 Lu at 4.62 Å
Rh ×8; neighbours 4 Lu at 2.83 Å, 4 Pb at 2.83 Å, 6 Rh at 3.27 Å
Pb ×4; neighbours 8 Rh at 2.83 Å, 6 Lu at 3.27 Å
Volume 69.9 Å³ per formula unit, formation energy -0.687 eV/atom

---

### Cr4OF6
Space group P-42_1c (No. 114), 22 atoms in the conventional cell
Cell: a = 6.993 Å, c = 5.372 Å
Cr ×8; neighbours 4 F at 2.00–2.44 Å, 1 O at 2.03 Å
O ×2; neighbours 4 Cr at 2.03 Å
F ×8; neighbours 3 Cr at 2.00–2.44 Å
F ×4; neighbours 2 Cr at 2.01 Å
Volume 131.4 Å³ per formula unit, formation energy -2.513 eV/atom

---

### CdCrInS4
Space group Imma (No. 74), 28 atoms in the conventional cell
Cell: a = 7.338 Å, b = 7.465 Å, c = 10.624 Å
Cr ×4; neighbours 6 S at 2.42–2.45 Å
Cd ×4; neighbours 4 S at 2.49–2.51 Å
In ×4; neighbours 6 S at 2.57–2.61 Å
S ×8; neighbours 1 Cr at 2.42 Å, 1 Cd at 2.49 Å, 2 In at 2.57 Å
S ×8; neighbours 2 Cr at 2.45 Å, 1 Cd at 2.51 Å, 1 In at 2.61 Å
Volume 145.5 Å³ per formula unit, formation energy -0.838 eV/atom

Polymorphs of MoW3Te4Se4 (±7 meV/atom)

1) P3m1, 354.2 Å³ per formula unit, energy above the lowest 22 meV/atom
   Te: 3 W at 2.69 Å
   Mo: 6 Se at 2.55 Å
   W: 0 to 6 Te at 2.69 Å, 0 to 6 W at 3.39 Å, 0 to 6 Se at 2.55 Å
   Se: 0 to 3 Mo at 2.55 Å, 0 to 3 W at 2.55 Å
2) P3m1, 361.5 Å³ per formula unit, energy above the lowest 1 meV/atom
   Te: 0 to 3 W at 2.70 Å, 0 to 3 Mo at 2.69 Å
   Mo: 6 Te at 2.69 Å, 6 Mo at 3.39 Å
   W: 0 to 6 Se at 2.55 Å, 0 to 6 Te at 2.70 Å, 0 to 6 W at 3.39 Å
   Se: 3 W at 2.55 Å
3) P3m1, 361.7 Å³ per formula unit, energy above the lowest 21 meV/atom
   Te: 3 W at 2.69 Å
   Mo: 6 Se at 2.55 Å
   W: 0 to 6 Se at 2.55 Å, 0 to 6 Te at 2.69 Å, 0 to 6 W at 3.39 Å
   Se: 0 to 3 Mo at 2.55 Å, 0 to 3 W at 2.55 Å
4) P3m1, 368.4 Å³ per formula unit, energy above the lowest 0 meV/atom
   Te: 0 to 3 Mo at 2.69 Å, 0 to 3 W at 2.70 Å
   Mo: 6 Te at 2.69 Å, 6 Mo at 3.39 Å
   W: 0 to 6 Se at 2.55 Å, 0 to 6 Te at 2.70 Å, 0 to 6 W at 3.39 Å
   Se: 3 W at 2.55 Å
5) P3m1, 361.0 Å³ per formula unit, energy above the lowest 20 meV/atom
   Te: 3 W at 2.69 Å
   Mo: 6 Se at 2.55 Å
   W: 0 to 6 Se at 2.55 Å, 0 to 6 Te at 2.69 Å, 0 to 6 W at 3.39 Å
   Se: 0 to 3 W at 2.55 Å, 0 to 3 Mo at 2.55 Å
6) P3m1, 368.6 Å³ per formula unit, energy above the lowest 20 meV/atom
   Te: 3 W at 2.70 Å
   Mo: 6 Se at 2.55 Å
   W: 0 to 6 Te at 2.70 Å, 0 to 6 W at 3.39 Å, 0 to 6 Se at 2.55 Å
   Se: 0 to 3 W at 2.55 Å, 0 to 3 Mo at 2.55 Å
7) P3m1, 355.2 Å³ per formula unit, energy above the lowest 3 meV/atom
   Te: 0 to 3 W at 2.69 Å, 0 to 3 Mo at 2.69 Å
   Mo: 6 Te at 2.69 Å, 6 Mo at 3.39 Å
   W: 0 to 6 Se at 2.55 Å, 0 to 6 Te at 2.69 Å, 0 to 6 W at 3.39 Å
   Se: 3 W at 2.55 Å

Polymorphs of Mo3WTe6S2

1) P3m1, 372.8 Å³ per formula unit, energy above the lowest 0 meV/atom
   Te: 3 Mo at 2.69 Å
   Mo: 6 Te at 2.69 Å, 6 Mo at 3.41 Å
   W: 6 S at 2.47 Å
   S: 3 W at 2.47 Å
2) P3m1, 373.5 Å³ per formula unit, energy above the lowest 33 meV/atom
   Te: 0 to 3 W at 2.70 Å, 0 to 3 Mo at 2.69 Å
   Mo: 0 to 6 S at 2.47 Å, 0 to 6 Te at 2.69 Å, 0 to 6 Mo at 3.41 Å
   W: 6 Te at 2.70 Å, 6 W at 3.41 Å
   S: 3 Mo at 2.47 Å
3) P3m1, 362.7 Å³ per formula unit, energy above the lowest 33 meV/atom
   Te: 0 to 3 Mo at 2.70 Å, 0 to 3 W at 2.70 Å
   Mo: 0 to 6 Te at 2.70 Å, 0 to 6 Mo at 3.42 Å, 0 to 6 S at 2.47 Å
   W: 6 Te at 2.70 Å, 6 W at 3.42 Å
   S: 3 Mo at 2.47 Å

Polymorphs of MoW3Te2Se2S4

a) P3m1, 318.5 Å³ per formula unit, relative energy 39 meV/atom; a = 3.268 Å, c = 34.440 Å
   Te: 3 W at 2.68 Å, 6 Te at 3.27 Å
   Mo: 6 S at 2.43 Å
   W: 0 to 6 S at 2.43 Å, 0 to 6 Se at 2.52 Å, 0 to 6 Te at 2.68 Å, 0 to 6 W at 3.27 Å
   Se: 3 W at 2.52 Å
   S: 0 to 3 W at 2.43 Å, 0 to 3 Mo at 2.43 Å
b) P3m1, 326.2 Å³ per formula unit, relative energy 1 meV/atom; a = 3.261 Å, c = 35.412 Å
   Te: 3 Mo at 2.68 Å, 6 Te at 3.26 Å
   Mo: 6 Te at 2.68 Å, 6 Mo at 3.26 Å
   W: 0 to 6 S at 2.43 Å, 0 to 6 Se at 2.52 Å
   Se: 3 W at 2.52 Å
   S: 3 W at 2.43 Å
c) P3m1, 324.9 Å³ per formula unit, relative energy 37 meV/atom; a = 3.268 Å, c = 35.129 Å
   Te: 3 W at 2.68 Å, 6 Te at 3.27 Å
   Mo: 6 S at 2.43 Å
   W: 0 to 6 S at 2.43 Å, 0 to 6 Te at 2.68 Å, 0 to 6 W at 3.27 Å, 0 to 6 Se at 2.52 Å
   Se: 3 W at 2.52 Å
   S: 0 to 3 W at 2.43 Å, 0 to 3 Mo at 2.43 Å
d) P3m1, 330.9 Å³ per formula unit, relative energy 0 meV/atom; a = 3.262 Å, c = 35.917 Å
   Te: 3 Mo at 2.68 Å, 6 Te at 3.26 Å
   Mo: 6 Te at 2.68 Å, 6 Mo at 3.26 Å
   W: 0 to 6 S at 2.43 Å, 0 to 6 Se at 2.52 Å
   Se: 3 W at 2.52 Å
   S: 3 W at 2.43 Å
e) P3m1, 330.0 Å³ per formula unit, relative energy 21 meV/atom; a = 3.264 Å, c = 35.765 Å
   Te: 3 W at 2.68 Å, 6 Te at 3.26 Å
   Mo: 6 Se at 2.52 Å
   W: 0 to 6 S at 2.43 Å, 0 to 6 Te at 2.68 Å, 0 to 6 W at 3.26 Å
   Se: 3 Mo at 2.52 Å
   S: 3 W at 2.43 Å
f) P3m1, 314.6 Å³ per formula unit, relative energy 39 meV/atom; a = 3.268 Å, c = 34.004 Å
   Te: 3 W at 2.68 Å, 6 Te at 3.27 Å
   Mo: 6 S at 2.43 Å
   W: 0 to 6 Se at 2.52 Å, 0 to 6 S at 2.43 Å, 0 to 6 Te at 2.68 Å, 0 to 6 W at 3.27 Å
   Se: 3 W at 2.52 Å
   S: 0 to 3 W at 2.43 Å, 0 to 3 Mo at 2.43 Å

Polymorphs of Ca2WTeO6

a) P2_1, 145.3 Å³ per formula unit, energy above the lowest 0 meV/atom; a = 5.685 Å, b = 6.443 Å, c = 7.939 Å, β = 92.5 °
   Ca: 6 O at 2.27–2.55 Å
   Te: 3 O at 1.99–2.28 Å
   W: 6 O at 1.80–2.13 Å
   O: 1 W at 1.80–2.13 Å, 2 Ca at 2.27–2.55 Å, 0 to 1 Te at 1.99–2.28 Å
b) P1, 147.6 Å³ per formula unit, energy above the lowest 17 meV/atom; a = 5.551 Å, b = 5.803 Å, c = 5.962 Å, α = 63.2 °, β = 63.8 °, γ = 64.9 °
   Ca: 6 O at 2.31–2.48 Å
   Te: 2 O at 2.00 Å
   W: 6 O at 1.80–2.24 Å
   O: 1 W at 1.80–2.24 Å, 2 Ca at 2.31–2.48 Å, 0 to 1 Te at 2.00 Å

Crystal structures (±0.7 kcal/mol per atom)

MgMo2W2Te4Se2S2
Space group Cm (No. 8), 26 atoms in the conventional cell
Cell: a = 5.806 Å, b = 3.352 Å, c = 29.535 Å, β = 93.76 °
Mg ×2 at 0.9924 0.5000 0.8786; neighbours 2 Te at 3.08–3.13 Å, 6 Mg at 3.35 Å
Te ×2 at 0.9559 0.5000 0.7722; neighbours 3 W at 2.69 Å, 1 Mg at 3.13 Å
Te ×2 at 0.0270 0.5000 0.9831; neighbours 3 Mo at 2.68 Å, 1 Mg at 3.08 Å
Te ×2 at 0.5692 0.0000 0.1096; neighbours 3 Mo at 2.69 Å
Te ×2 at 0.9134 0.5000 0.6452; neighbours 3 W at 2.69 Å
Mo ×2 at 0.7147 0.5000 0.0461; neighbours 6 Te at 2.68 Å, 6 Mo at 3.35 Å
Mo ×2 at 0.1215 0.5000 0.2680; neighbours 6 S at 2.45 Å
W ×2 at 0.8555 0.5000 0.4782; neighbours 6 Se at 2.54 Å
W ×2 at 0.2680 0.5000 0.7089; neighbours 6 Te at 2.69 Å, 6 W at 3.35 Å
Se ×2 at 0.1702 0.5000 0.4223; neighbours 3 W at 2.54 Å
Se ×2 at 0.2075 0.5000 0.5340; neighbours 3 W at 2.54 Å
S ×2 at 0.8051 0.5000 0.3189; neighbours 3 Mo at 2.45 Å
S ×2 at 0.7712 0.5000 0.2171; neighbours 3 Mo at 2.45 Å
Volume 286.7 Å³ per formula unit, formation energy -120 kcal/mol

MgMo2W2Te4Se2S2
Space group P1 (No. 1), 13 atoms in the conventional cell
Cell: a = 3.367 Å, b = 3.367 Å, c = 38.674 Å, α = 88.89 °, β = 88.17 °, γ = 60.00 °
Mg ×1 at 0.7692 0.7842 0.7953; neighbours 1 S at 2.63 Å, 1 Te at 3.14 Å
Te ×1 at 0.9382 0.8020 0.3072; neighbours 3 W at 2.69 Å
Te ×1 at 0.7062 0.7703 0.9730; neighbours 3 W at 2.69 Å
Te ×1 at 0.7391 0.7754 0.8765; neighbours 3 W at 2.69 Å, 1 Mg at 3.14 Å
Te ×1 at 0.9053 0.7971 0.4037; neighbours 3 W at 2.69 Å
Mo ×1 at 0.8624 0.7980 0.5299; neighbours 6 Se at 2.54 Å
Mo ×1 at 0.1396 0.1320 0.6887; neighbours 6 S at 2.45 Å
W ×1 at 0.3893 0.4395 0.9247; neighbours 6 Te at 2.69 Å, 6 W at 3.37 Å
W ×1 at 0.2551 0.1329 0.3554; neighbours 6 Te at 2.69 Å, 6 W at 3.37 Å
Se ×1 at 0.1813 0.1293 0.5722; neighbours 3 Mo at 2.54 Å
Se ×1 at 0.2102 0.1335 0.4876; neighbours 3 Mo at 2.54 Å
S ×1 at 0.8193 0.8008 0.6503; neighbours 3 Mo at 2.45 Å
S ×1 at 0.7931 0.7966 0.7272; neighbours 3 Mo at 2.45 Å, 1 Mg at 2.63 Å
Volume 379.4 Å³ per formula unit, formation energy -112 kcal/mol

Lowest-energy products of mixtures of solids, 0 K

WTe2 + 2 Mg → W + 2 MgTe   -3.83 ± 0.19 eV
TcS2 + 4 Na → Tc + 2 Na2S   -5.64 ± 0.2 eV

Polymorphs of W3Te2Se4 (±1.4 kcal/mol)

a) P3m1, 284.0 Å³ per formula unit, relative energy 0.4 kcal/mol
   Te: 3 W at 2.69 Å
   W: 0 to 6 Se at 2.54 Å, 0 to 6 Te at 2.69 Å, 0 to 6 W at 3.35 Å
   Se: 3 W at 2.54 Å

b) P-6m2, 290.1 Å³ per formula unit, relative energy 0.0 kcal/mol
   Te: 3 W at 2.69 Å
   W: 0 to 6 Se at 2.54 Å, 0 to 6 Te at 2.69 Å, 0 to 6 W at 3.35 Å
   Se: 3 W at 2.54 Å